# Crystal structures (calculated, ±0.03 eV/atom)

LiMoPO5
Space group P2_1/m (No. 11), 32 atoms in the conventional cell
Cell: a = 7.311 Å, b = 6.533 Å, c = 7.359 Å, β = 90.00 °
Li ×2 at 0.0000 0.5000 0.0000; neighbours 6 O at 2.04–2.27 Å
Li ×2 at 0.5000 0.0000 0.5000; neighbours 6 O at 2.06–2.21 Å
Mo ×2 at 0.3593 0.7500 0.7688; neighbours 6 O at 1.86–2.12 Å
Mo ×2 at 0.1424 0.2500 0.2697; neighbours 6 O at 1.95–2.12 Å
P ×2 at 0.1268 0.7500 0.3634; neighbours 4 O at 1.52–1.54 Å
P ×2 at 0.6303 0.7500 0.1350; neighbours 4 O at 1.53 Å
O ×4 at 0.6305 0.5624 0.2588; neighbours 1 P at 1.53 Å, 1 Mo at 2.05 Å, 1 Li at 2.06 Å
O ×2 at 0.1978 0.2500 0.9864; neighbours 1 P at 1.54 Å, 1 Mo at 2.12 Å, 2 Li at 2.18 Å
O ×2 at 0.8907 0.2500 0.1841; neighbours 2 Mo at 1.86–1.95 Å, 2 Li at 2.27 Å
O ×4 at 0.1332 0.9373 0.2375; neighbours 1 P at 1.54 Å, 1 Li at 2.04 Å, 1 Mo at 2.06 Å
O ×2 at 0.5999 0.7500 0.6639; neighbours 2 Mo at 1.92–1.95 Å, 2 Li at 2.16 Å
O ×2 at 0.5431 0.2500 0.9812; neighbours 1 P at 1.53 Å, 1 Mo at 1.97 Å
O ×2 at 0.7028 0.2500 0.5127; neighbours 1 P at 1.54 Å, 1 Mo at 2.12 Å, 2 Li at 2.21 Å
O ×2 at 0.0502 0.2500 0.5281; neighbours 1 P at 1.52 Å, 1 Mo at 2.02 Å
Volume 87.9 Å³ per formula unit, formation energy -2.310 eV/atom

Li3MoP2O9
Space group P1 (No. 1), 30 atoms in the conventional cell
Cell: a = 7.030 Å, b = 7.056 Å, c = 7.836 Å, α = 64.16 °, β = 88.82 °, γ = 87.12 °
Li ×1 at 0.7549 0.0447 0.8252; neighbours 4 O at 1.81–2.40 Å
Li ×1 at 0.4950 0.9989 0.5067; neighbours 6 O at 2.05–2.41 Å
Li ×1 at 0.3511 0.5457 0.7541; neighbours 3 O at 1.81–2.05 Å
Li ×1 at 0.6582 0.4404 0.2507; neighbours 3 O at 1.82–2.16 Å
Li ×1 at 0.2573 0.8444 0.1731; neighbours 4 O at 1.83–2.43 Å
Li ×1 at 0.9945 0.2307 0.0006; neighbours 6 O at 2.01–2.49 Å
Mo ×1 at 0.0031 0.5114 0.4900; neighbours 6 O at 1.90–1.99 Å
Mo ×1 at 0.9955 0.0031 0.5067; neighbours 6 O at 1.86–1.97 Å
P ×1 at 0.2987 0.1274 0.7494; neighbours 4 O at 1.49–1.59 Å
P ×1 at 0.2412 0.3816 0.1923; neighbours 4 O at 1.49–1.60 Å
P ×1 at 0.6971 0.8957 0.2494; neighbours 4 O at 1.49–1.60 Å
P ×1 at 0.7617 0.6141 0.8088; neighbours 4 O at 1.49–1.60 Å
O ×1 at 0.0880 0.7731 0.4672; neighbours 2 Mo at 1.86–1.90 Å, 1 Li at 2.43 Å
O ×1 at 0.2307 0.0118 0.6274; neighbours 1 P at 1.59 Å, 1 Mo at 1.94 Å, 1 Li at 2.08 Å
O ×1 at 0.4858 0.8910 0.2540; neighbours 1 P at 1.49 Å, 2 Li at 1.83–2.41 Å
O ×1 at 0.4268 0.3069 0.2967; neighbours 1 P at 1.50 Å, 2 Li at 1.87–2.11 Å
O ×1 at 0.1919 0.0489 0.9328; neighbours 1 P at 1.50 Å, 2 Li at 1.85–2.06 Å
O ×1 at 0.7753 0.6553 0.3448; neighbours 1 P at 1.60 Å, 1 Mo at 1.95 Å, 1 Li at 2.16 Å
O ×1 at 0.7632 0.4995 0.0191; neighbours 1 P at 1.49 Å, 2 Li at 1.82–2.49 Å
O ×1 at 0.8774 0.8237 0.7458; neighbours 1 P at 1.60 Å, 1 Mo at 1.94 Å, 1 Li at 2.06 Å
O ×1 at 0.1033 0.1916 0.2593; neighbours 1 P at 1.58 Å, 1 Mo at 1.97 Å, 1 Li at 2.08 Å
O ×1 at 0.8820 0.4703 0.7342; neighbours 1 P at 1.58 Å, 1 Mo at 1.99 Å, 1 Li at 2.17 Å
O ×1 at 0.2389 0.4767 0.9819; neighbours 1 P at 1.49 Å, 2 Li at 1.81–2.46 Å
O ×1 at 0.2370 0.3686 0.6362; neighbours 1 P at 1.58 Å, 1 Mo at 1.98 Å, 1 Li at 2.05 Å
O ×1 at 0.5749 0.6831 0.7059; neighbours 1 P at 1.50 Å, 2 Li at 1.83–2.14 Å
O ×1 at 0.8006 0.0103 0.0667; neighbours 1 P at 1.50 Å, 2 Li at 1.83–2.01 Å
O ×1 at 0.5101 0.1035 0.7465; neighbours 1 P at 1.49 Å, 2 Li at 1.81–2.30 Å
O ×1 at 0.1433 0.5464 0.2603; neighbours 1 P at 1.60 Å, 1 Mo at 1.96 Å, 1 Li at 2.10 Å
O ×1 at 0.7551 0.9959 0.3856; neighbours 1 P at 1.58 Å, 1 Mo at 1.97 Å, 1 Li at 2.05 Å
O ×1 at 0.9075 0.2469 0.5286; neighbours 2 Mo at 1.88–1.91 Å, 1 Li at 2.40 Å
Volume 174.7 Å³ per formula unit, formation energy -2.403 eV/atom

Li3Mo2P3O12
Space group C2/c (No. 15), 80 atoms in the conventional cell
Cell: a = 14.747 Å, b = 8.796 Å, c = 8.616 Å, β = 121.70 °
Li ×8 at 0.6847 0.6231 0.7953; neighbours 4 O at 1.93–2.12 Å
Li ×4 at 0.0000 0.6326 0.2500; neighbours 4 O at 2.02–2.23 Å
Mo ×8 at 0.8943 0.7469 0.8633; neighbours 6 O at 2.05–2.12 Å
P ×8 at 0.1399 0.6163 0.0497; neighbours 4 O at 1.50–1.54 Å
P ×4 at 0.0000 0.0526 0.7500; neighbours 4 O at 1.52–1.55 Å
O ×8 at 0.4397 0.4606 0.8165; neighbours 1 P at 1.52 Å, 1 Mo at 2.10 Å, 1 Li at 2.12 Å
O ×8 at 0.2308 0.7118 0.1984; neighbours 1 P at 1.53 Å, 1 Li at 1.97 Å, 1 Mo at 2.09 Å
O ×8 at 0.1703 0.4471 0.0887; neighbours 1 P at 1.54 Å, 1 Li at 1.93 Å, 1 Mo at 2.10 Å
O ×8 at 0.9576 0.3470 0.9365; neighbours 1 P at 1.54 Å, 1 Li at 2.02 Å, 1 Mo at 2.11 Å
O ×8 at 0.9120 0.8432 0.1038; neighbours 1 P at 1.55 Å, 2 Li at 2.04–2.23 Å, 1 Mo at 2.12 Å
O ×8 at 0.8855 0.3547 0.1412; neighbours 1 P at 1.50 Å, 1 Mo at 2.05 Å
Volume 237.7 Å³ per formula unit, formation energy -2.348 eV/atom

Li3Mo2P3O12
Space group P2_1/c (No. 14), 80 atoms in the conventional cell
Cell: a = 8.701 Å, b = 8.745 Å, c = 14.931 Å, β = 125.13 °
Li ×4 at 0.2014 0.3082 0.2634; neighbours 4 O at 1.95–2.10 Å
Li ×4 at 0.1083 0.9052 0.1902; neighbours 4 O at 1.90–2.14 Å
Li ×4 at 0.4809 0.2261 0.6779; neighbours 4 O at 1.95–2.00 Å
Mo ×4 at 0.3615 0.5434 0.6114; neighbours 6 O at 2.04–2.15 Å
Mo ×4 at 0.1353 0.9644 0.3875; neighbours 6 O at 2.02–2.15 Å
P ×4 at 0.9483 0.7503 0.9886; neighbours 4 O at 1.51–1.54 Å
P ×4 at 0.2471 0.6129 0.3490; neighbours 4 O at 1.50–1.56 Å
P ×4 at 0.5471 0.8986 0.6497; neighbours 4 O at 1.50–1.55 Å
O ×4 at 0.8982 0.1320 0.9385; neighbours 1 P at 1.53 Å, 1 Li at 1.92 Å, 1 Mo at 2.08 Å
O ×4 at 0.0372 0.3055 0.1040; neighbours 1 P at 1.54 Å, 1 Li at 1.95 Å, 1 Mo at 2.10 Å
O ×4 at 0.6087 0.4164 0.6773; neighbours 1 P at 1.54 Å, 1 Li at 2.00 Å, 1 Mo at 2.10 Å
O ×4 at 0.2849 0.1245 0.3577; neighbours 1 P at 1.54 Å, 1 Li at 1.98 Å, 1 Mo at 2.13 Å
O ×4 at 0.9715 0.6248 0.0649; neighbours 1 P at 1.51 Å, 1 Mo at 2.02 Å
O ×4 at 0.1755 0.7770 0.3107; neighbours 1 P at 1.54 Å, 1 Li at 1.90 Å, 1 Mo at 2.14 Å
O ×4 at 0.3682 0.9475 0.5457; neighbours 1 P at 1.50 Å, 1 Mo at 2.05 Å
O ×4 at 0.3325 0.5956 0.4690; neighbours 1 P at 1.50 Å, 1 Mo at 2.04 Å
O ×4 at 0.5279 0.7437 0.6925; neighbours 1 P at 1.55 Å, 2 Li at 1.99–2.10 Å, 1 Mo at 2.15 Å
O ×4 at 0.6073 0.0239 0.7374; neighbours 1 P at 1.55 Å, 2 Li at 2.00–2.14 Å, 1 Mo at 2.12 Å
O ×4 at 0.7539 0.8248 0.9342; neighbours 1 P at 1.54 Å, 1 Li at 1.95 Å, 1 Mo at 2.08 Å
O ×4 at 0.0872 0.4926 0.2834; neighbours 1 P at 1.56 Å, 2 Li at 2.00–2.10 Å, 1 Mo at 2.15 Å
Volume 232.3 Å³ per formula unit, formation energy -2.365 eV/atom

LiMoP4O12
Space group C2/c (No. 15), 72 atoms in the conventional cell
Cell: a = 15.471 Å, b = 7.297 Å, c = 9.553 Å, β = 123.21 °
Li ×4 at 0.0000 0.6946 0.7500; neighbours 6 O at 1.85–2.49 Å
Mo ×4 at 0.0000 0.1360 0.7500; neighbours 6 O at 2.10–2.11 Å
P ×8 at 0.6422 0.3300 0.6724; neighbours 4 O at 1.48–1.58 Å
P ×8 at 0.6308 0.9255 0.6311; neighbours 4 O at 1.46–1.60 Å
O ×8 at 0.9305 0.5638 0.5519; neighbours 1 P at 1.46 Å, 1 Li at 1.85 Å
O ×8 at 0.6222 0.3627 0.5038; neighbours 1 P at 1.48 Å, 1 Mo at 2.11 Å
O ×8 at 0.3559 0.8793 0.2847; neighbours 2 P at 1.58–1.59 Å, 1 Li at 2.49 Å
O ×8 at 0.1029 0.2946 0.7193; neighbours 1 P at 1.49 Å, 1 Mo at 2.11 Å
O ×8 at 0.2473 0.6082 0.1859; neighbours 2 P at 1.56–1.60 Å
O ×8 at 0.0681 0.9109 0.7097; neighbours 1 P at 1.49 Å, 1 Li at 2.05 Å, 1 Mo at 2.10 Å
Volume 225.6 Å³ per formula unit, formation energy -2.340 eV/atom

LiMo2P3O12
Space group P2_1/c (No. 14), 72 atoms in the conventional cell
Cell: a = 8.464 Å, b = 8.764 Å, c = 14.533 Å, β = 124.42 °
Li ×4 at 0.0098 0.2224 0.8234; neighbours 4 O at 1.95–2.01 Å
Mo ×4 at 0.6271 0.4671 0.3788; neighbours 6 O at 1.96–2.06 Å
Mo ×4 at 0.8559 0.0398 0.6145; neighbours 6 O at 1.93–2.08 Å
P ×4 at 0.4571 0.2510 0.4927; neighbours 4 O at 1.50–1.54 Å
P ×4 at 0.7485 0.3841 0.8519; neighbours 4 O at 1.52–1.54 Å
P ×4 at 0.0328 0.1082 0.1430; neighbours 4 O at 1.52–1.55 Å
O ×4 at 0.8455 0.4409 0.5374; neighbours 1 P at 1.52 Å, 1 Mo at 1.99 Å
O ×4 at 0.8050 0.8836 0.8734; neighbours 1 P at 1.52 Å, 1 Mo at 2.03 Å
O ×4 at 0.5150 0.6853 0.5959; neighbours 1 P at 1.54 Å, 1 Mo at 1.97 Å
O ×4 at 0.0969 0.5770 0.1688; neighbours 1 P at 1.54 Å, 1 Mo at 2.00 Å, 1 Li at 2.01 Å
O ×4 at 0.4828 0.3691 0.5750; neighbours 1 P at 1.50 Å, 1 Mo at 2.02 Å
O ×4 at 0.0049 0.2593 0.1848; neighbours 1 P at 1.53 Å, 1 Li at 2.00 Å, 1 Mo at 2.07 Å
O ×4 at 0.8252 0.4214 0.9726; neighbours 1 P at 1.52 Å, 1 Mo at 1.96 Å
O ×4 at 0.0801 0.9841 0.2312; neighbours 1 P at 1.55 Å, 1 Li at 1.95 Å, 1 Mo at 2.00 Å
O ×4 at 0.6077 0.1259 0.5584; neighbours 1 P at 1.54 Å, 1 Mo at 1.93 Å
O ×4 at 0.2838 0.7862 0.1711; neighbours 1 P at 1.52 Å, 1 Mo at 2.06 Å
O ×4 at 0.7428 0.8210 0.5695; neighbours 1 P at 1.53 Å, 1 Li at 1.97 Å, 1 Mo at 2.08 Å
O ×4 at 0.4290 0.5168 0.2231; neighbours 1 P at 1.53 Å, 1 Mo at 1.96 Å
Volume 222.3 Å³ per formula unit, formation energy -2.306 eV/atom